Crystal structures of Ga3NO3 (computed, ±5 kJ/mol)

a) P1, 90.0 Å³ per formula unit, energy above the lowest 33.0 kJ/mol
   Ga: 0 to 2 N at 1.81–1.86 Å, 2 to 4 O at 1.83–1.93 Å
   N: 3 Ga at 1.81–1.86 Å
   O: 3 Ga at 1.83–1.93 Å

b) C2/m, 71.0 Å³ per formula unit, energy above the lowest 7.0 kJ/mol
   Ga: 0 to 2 N at 1.91–1.96 Å, 2 to 6 O at 1.86–2.08 Å
   N: 4 Ga at 1.91–1.96 Å
   O: 4 Ga at 1.86–2.08 Å

c) P1, 90.3 Å³ per formula unit, energy above the lowest 34.7 kJ/mol
   Ga: 2 to 4 O at 1.82–1.95 Å, 0 to 2 N at 1.79–1.85 Å
   N: 3 Ga at 1.79–1.85 Å
   O: 3 Ga at 1.82–1.95 Å

d) R-3m, 71.0 Å³ per formula unit, energy above the lowest 0.0 kJ/mol
   Ga: 0 to 2 N at 1.89–1.94 Å, 3 to 6 O at 1.90–2.06 Å
   N: 4 Ga at 1.89–1.94 Å
   O: 4 Ga at 1.90–2.06 Å

---

Z3GaN3 in P6_3/m (No. 176): Z = Ca, Sr and Ba (±0.05 eV per atom)

{"compound": "Ca3GaN3", "a (Å)": "7.162", "c (Å)": "5.051", "Z–N distance (Å)": "2.41", "formation energy from the elements (eV per formula unit)": "-6.09"}
{"compound": "Sr3GaN3", "a (Å)": "7.545", "c (Å)": "5.390", "Z–N distance (Å)": "2.54", "formation energy from the elements (eV per formula unit)": "-5.20"}
{"compound": "Ba3GaN3", "a (Å)": "7.932", "c (Å)": "5.753", "Z–N distance (Å)": "2.67", "formation energy from the elements (eV per formula unit)": "-4.49"}

---

Crystal structures of Mg3Ga2N4 (±6 kJ/mol)

a) Pnna, 110.5 Å³ per formula unit, relative energy 65.0 kJ/mol; a = 5.272 Å, b = 10.221 Å, c = 8.200 Å
   Mg (0.162, 0.173, 0.392): 4 N at 2.01–2.37 Å
   Mg (0.250, 0.500, 0.444): 4 N at 2.09–2.40 Å
   Ga (0.250, 0.500, 0.790): 4 N at 1.91–2.03 Å
   Ga (0.208, 0.250, 0.750): 4 N at 1.88–2.06 Å
   N (0.467, 0.379, 0.652): 2 Ga at 2.03–2.06 Å, 4 Mg at 2.09–2.40 Å
   N (0.034, 0.370, 0.883): 2 Ga at 1.88–1.91 Å, 2 Mg at 2.01 Å
b) C2/c, 98.7 Å³ per formula unit, relative energy 0.0 kJ/mol; a = 9.658 Å, b = 7.713 Å, c = 5.301 Å, β = 90.2 °
   Mg (0.610, 0.372, 0.054): 5 N at 2.15–2.40 Å
   Mg (0.500, 0.126, 0.750): 6 N at 2.10–2.54 Å
   Ga (0.302, 0.880, 0.621): 4 N at 1.91–2.00 Å
   N (0.609, 0.338, 0.505): 2 Ga at 1.99 Å, 4 Mg at 2.15–2.40 Å
   N (0.348, 0.903, 0.969): 2 Ga at 1.91 Å, 4 Mg at 2.10–2.54 Å

---

Median bond lengths in relaxed crystals

bond	neighbours	average length, median (Å)	average length, middle 80% (Å)	crystals	example
Ga–N	1	2.00	1.85–2.18	5	Ga2BiN
Ga–N	2	1.97	1.77–2.17	6	Ca5Ga2N4
Ga–N	3	1.91	1.87–2.14	17	GaTaN2
Ga–N	4	1.95	1.93–2.00	83	GaFe2N3
Ga–N	6	2.05	2.01–2.07	5	Cu3GaN3

---

Reactions of solids, 0 K

2 GaN + Y2Te3 -> Ga2Te3 + 2 YN   134 ± 30 kJ/mol
3 Rb2Te + Ga2O3 -> 3 Rb2O + Ga2Te3   948 ± 40 kJ/mol
La2Se3 + 2 NdCl3 -> 2 LaCl3 + Nd2Se3   -29 ± 40 kJ/mol
2 Sc2Se3 + 3 HfF4 -> 4 ScF3 + 3 HfSe2   -220 ± 70 kJ/mol
2 Li3N + 3 K2Te -> 3 Li2Te + 2 K3N   694 ± 60 kJ/mol
CaO + SrI2 -> CaI2 + SrO   73 ± 8 kJ/mol
K2Te + 2 RbF -> 2 KF + Rb2Te   -17 ± 20 kJ/mol
3 CaSe + Nd2O3 -> 3 CaO + Nd2Se3   177 ± 30 kJ/mol

---

Relaxed crystal structure (±0.03 eV/atom)

### GaNS2O8
Space group P1 (No. 1), 12 atoms in the conventional cell
Cell: a = 4.752 Å, b = 4.757 Å, c = 8.275 Å, α = 80.84 °, β = 79.72 °, γ = 60.05 °
Ga ×1 at 0.0093 0.0035 0.0150; neighbours 6 O at 1.88–2.04 Å
S ×1 at 0.7239 0.7027 0.8074; neighbours 4 O at 1.44–1.59 Å
S ×1 at 0.2988 0.3075 0.2027; neighbours 4 O at 1.41–1.49 Å
N ×1 at 0.8520 0.9444 0.5329; neighbours 1 O at 1.36 Å
O ×1 at 0.3990 0.9658 0.8505; neighbours 1 S at 1.45 Å, 1 Ga at 2.04 Å
O ×1 at 0.9805 0.7442 0.8526; neighbours 1 S at 1.45 Å, 1 Ga at 2.03 Å
O ×1 at 0.0378 0.2953 0.1317; neighbours 1 S at 1.49 Å, 1 Ga at 1.88 Å
O ×1 at 0.7561 0.3831 0.8520; neighbours 1 S at 1.44 Å, 1 Ga at 2.04 Å
O ×1 at 0.6173 0.0403 0.1343; neighbours 1 S at 1.49 Å, 1 Ga at 1.88 Å
O ×1 at 0.2924 0.6200 0.1330; neighbours 1 S at 1.49 Å, 1 Ga at 1.88 Å
O ×1 at 0.7771 0.7125 0.6113; neighbours 1 N at 1.36 Å, 1 S at 1.59 Å
O ×1 at 0.2558 0.2807 0.3766; neighbours 1 S at 1.41 Å
Volume 158.9 Å³ per formula unit, formation energy -1.127 eV/atom

---

Crystal structures of Na3GaN2 (±0.9 kcal/mol)

1) I4_1/amd, 100.9 Å³ per formula unit, relative energy 0.0 kcal/mol; a = 8.050 Å, c = 12.457 Å; origin choice 2
   Na (0.000, 0.750, 0.250): 2 N at 2.28 Å
   Na (0.265, 0.485, 0.125): 4 N at 2.50–2.62 Å
   Ga (0.500, 0.250, 0.989): 2 N at 1.77 Å
   N (0.719, 0.250, 0.980): 1 Ga at 1.77 Å, 5 Na at 2.28–2.62 Å

2) Ia-3, 76.5 Å³ per formula unit, relative energy 1.8 kcal/mol; a = 10.697 Å
   Na (0.601, 0.659, 0.868): 4 N at 2.33–2.67 Å
   Ga (0.608, 0.608, 0.608): 4 N at 2.00–2.11 Å
   N (0.000, 0.000, 0.000): 2 Ga at 2.00 Å, 6 Na at 2.46 Å
   N (0.750, 0.692, 0.500): 2 Ga at 2.11 Å, 6 Na at 2.33–2.67 Å

---

Crystal structures of GaN5O14 (±3 kcal/mol)

A) C2, 245.9 Å³ per formula unit, relative energy 0.0 kcal/mol; a = 13.010 Å, b = 5.793 Å, c = 8.824 Å, β = 132.3 °
   Ga: 6 O at 1.89–2.17 Å
   N: 2 to 3 O at 1.11–1.32 Å
   O: 1 N at 1.11–1.32 Å, 0 to 1 Ga at 1.89–2.17 Å
B) I-4, 244.7 Å³ per formula unit, relative energy 1.4 kcal/mol; a = 9.187 Å, c = 5.799 Å
   Ga: 4 O at 1.87 Å
   N: 2 to 3 O at 1.12–1.33 Å
   O: 1 N at 1.12–1.33 Å, 0 to 1 Ga at 1.87 Å

---

Mixtures of solids and their lowest-energy products at 0 K

GaN + Mn3N2: no products of lower energy found

HfSe2 + Ni: no products of lower energy found

BiI3 + IrI3: no products of lower energy found

EuCl2 + AsCl3: no products of lower energy found

MoCl4 + 4 K = Mo + 4 KCl
Formation energies (kcal/mol): MoCl4 -110.6; K 0.0; Mo 0.0; KCl -104.4.
ΔE = 1×(0.0) + 4×(-104.4) − 1×(-110.6) − 4×(0.0) ≈ -307 ± 4 kcal/mol

AgCl + NdCl3: no products of lower energy found

3 PtO2 + 2 MnO = MnO2 + MnPt3O6
Formation energies (kcal/mol): PtO2 -39.6; MnO -94.2; MnO2 -126.7; MnPt3O6 -214.2.
ΔE = 1×(-126.7) + 1×(-214.2) − 3×(-39.6) − 2×(-94.2) ≈ -34 ± 5 kcal/mol

Tb2O3 + Fe: no products of lower energy found

ThO2 + Tc: no products of lower energy found

3 PtTe2 + 5 Sc = ScPt3 + 2 Sc2Te3
Formation energies (kcal/mol): PtTe2 -27.2; Sc 0.0; ScPt3 -96.7; Sc2Te3 -165.0.
ΔE = 1×(-96.7) + 2×(-165.0) − 3×(-27.2) − 5×(0.0) ≈ -345 ± 12 kcal/mol

---

Crystal structures of NaMg6GaO8 (±7 meV/atom)

1) P4/mmm, 150.5 Å³ per formula unit, energy above the lowest 0 meV/atom
   Na: 6 O at 2.12–2.32 Å
   Mg: 6 O at 2.01–2.17 Å
   Ga: 6 O at 1.86–2.12 Å
   O: 0 to 2 Ga at 1.86–2.12 Å, 4 to 6 Mg at 2.01–2.17 Å, 0 to 2 Na at 2.12–2.32 Å
2) P4/mmm, 148.8 Å³ per formula unit, energy above the lowest 15 meV/atom
   Na: 6 O at 2.10–2.23 Å
   Mg: 6 O at 1.99–2.24 Å
   Ga: 6 O at 1.99–2.10 Å
   O: 2 to 6 Mg at 1.99–2.24 Å, 0 to 2 Na at 2.10–2.23 Å, 0 to 2 Ga at 1.99–2.10 Å